## Relaxed crystal structures (calculated, machine-learned potential, ±3 kJ/mol per atom)

### Sr3Ga2O12
Space group Ia-3d (No. 230), 136 atoms in the conventional cell
Cell: a = 13.655 Å
Sr ×24 at 0.6250 0.5000 0.7500; neighbours 8 O at 2.59–2.61 Å
Ga ×16 at 0.7500 0.2500 0.7500; neighbours 6 O at 1.93 Å
O ×96 at 0.7573 0.6221 0.6911; neighbours 1 Ga at 1.93 Å, 2 Sr at 2.59–2.61 Å
Volume 318.3 Å³ per formula unit, formation energy -1619 kJ/mol

### Sr5Ga6O14
Space group P2_1/c (No. 14), 50 atoms in the conventional cell
Cell: a = 8.122 Å, b = 8.163 Å, c = 10.850 Å, β = 92.19 °
Sr ×2 at 0.5000 0.0000 0.5000; neighbours 6 O at 2.47–2.66 Å
Sr ×4 at 0.9079 0.7468 0.5026; neighbours 8 O at 2.46–3.02 Å
Sr ×4 at 0.6594 0.4092 0.4704; neighbours 7 O at 2.35–2.94 Å
Ga ×4 at 0.2306 0.9141 0.7465; neighbours 4 O at 1.83–1.86 Å
Ga ×4 at 0.1137 0.5596 0.7883; neighbours 4 O at 1.80–1.87 Å
Ga ×4 at 0.3965 0.2717 0.7610; neighbours 4 O at 1.81–1.88 Å
O ×4 at 0.1626 0.7624 0.8613; neighbours 2 Ga at 1.86–1.87 Å, 2 Sr at 2.58–2.62 Å
O ×4 at 0.3363 0.0774 0.8379; neighbours 2 Ga at 1.85 Å, 3 Sr at 2.49–3.02 Å
O ×4 at 0.2726 0.4184 0.8492; neighbours 2 Ga at 1.83–1.85 Å, 2 Sr at 2.51–2.62 Å
O ×4 at 0.0756 0.9898 0.6338; neighbours 2 Ga at 1.83–1.87 Å, 2 Sr at 2.62–2.77 Å
O ×4 at 0.3980 0.8180 0.6616; neighbours 2 Ga at 1.85–1.88 Å, 2 Sr at 2.38–2.47 Å
O ×4 at 0.3953 0.2799 0.5943; neighbours 1 Ga at 1.81 Å, 4 Sr at 2.65–2.78 Å
O ×4 at 0.0869 0.5582 0.6230; neighbours 1 Ga at 1.80 Å, 3 Sr at 2.35–2.84 Å
Volume 359.4 Å³ per formula unit, formation energy -6541 kJ/mol

### Sr3Ga8Ti3O20
Space group P1 (No. 1), 34 atoms in the conventional cell
Cell: a = 5.126 Å, b = 9.709 Å, c = 9.721 Å, α = 73.96 °, β = 75.36 °, γ = 75.11 °
Sr ×1 at 0.7157 0.7735 0.7750; neighbours 8 O at 2.45–3.30 Å
Sr ×1 at 0.2833 0.2266 0.2256; neighbours 8 O at 2.44–3.29 Å
Sr ×1 at 0.0001 0.5033 0.4971; neighbours 8 O at 2.48–3.37 Å
Ti ×1 at 0.5112 0.1253 0.8711; neighbours 6 O at 1.90–2.02 Å, 1 Ti at 2.90 Å
Ti ×1 at 0.4913 0.8700 0.1339; neighbours 6 O at 1.98–2.08 Å
Ti ×1 at 0.9977 0.0011 0.9988; neighbours 6 O at 1.99–2.09 Å, 1 Ti at 2.90 Å
Ga ×1 at 0.1710 0.0778 0.6380; neighbours 4 O at 1.81–1.86 Å
Ga ×1 at 0.8329 0.9234 0.3595; neighbours 4 O at 1.82–1.86 Å
Ga ×1 at 0.8356 0.3576 0.9223; neighbours 4 O at 1.81–1.87 Å
Ga ×1 at 0.1644 0.6432 0.0767; neighbours 4 O at 1.81–1.86 Å
Ga ×1 at 0.3502 0.7767 0.5100; neighbours 4 O at 1.82–1.84 Å
Ga ×1 at 0.6490 0.2222 0.4930; neighbours 4 O at 1.82–1.86 Å
Ga ×1 at 0.6528 0.4906 0.2219; neighbours 4 O at 1.82–1.84 Å
Ga ×1 at 0.3480 0.5063 0.7789; neighbours 4 O at 1.82–1.85 Å
O ×1 at 0.0088 0.2177 0.4949; neighbours 2 Ga at 1.84 Å, 2 Sr at 2.63–2.77 Å
O ×1 at 0.9918 0.7819 0.5038; neighbours 2 Ga at 1.84–1.86 Å, 2 Sr at 2.65–2.71 Å
O ×1 at 0.9892 0.5026 0.7829; neighbours 2 Ga at 1.84 Å, 2 Sr at 2.63–2.76 Å
O ×1 at 0.0094 0.4991 0.2179; neighbours 2 Ga at 1.84 Å, 2 Sr at 2.65–2.71 Å
O ×1 at 0.3496 0.8932 0.6279; neighbours 2 Ga at 1.81 Å, 1 Sr at 2.50 Å
O ×1 at 0.6286 0.1005 0.3854; neighbours 2 Ga at 1.82 Å, 1 Sr at 2.50 Å
O ×1 at 0.6607 0.3704 0.1063; neighbours 2 Ga at 1.81 Å, 1 Sr at 2.53 Å
O ×1 at 0.3592 0.6180 0.8987; neighbours 2 Ga at 1.81 Å, 1 Sr at 2.52 Å
O ×1 at 0.4053 0.9387 0.9243; neighbours 3 Ti at 1.92–2.08 Å, 1 Sr at 2.45 Å
O ×1 at 0.5939 0.0749 0.0648; neighbours 3 Ti at 1.94–2.07 Å, 1 Sr at 2.44 Å
O ×1 at 0.5837 0.8272 0.3343; neighbours 2 Ga at 1.84–1.86 Å, 1 Ti at 2.03 Å
O ×1 at 0.4169 0.1713 0.6710; neighbours 2 Ga at 1.86 Å, 1 Ti at 2.02 Å
O ×1 at 0.4234 0.6674 0.1667; neighbours 2 Ga at 1.84–1.86 Å, 1 Ti at 2.01 Å
O ×1 at 0.5769 0.3274 0.8342; neighbours 2 Ga at 1.85 Å, 1 Ti at 2.00 Å
O ×1 at 0.8853 0.0477 0.7964; neighbours 1 Ga at 1.85 Å, 2 Ti at 1.90–2.09 Å, 1 Sr at 3.08 Å
O ×1 at 0.1067 0.9648 0.2004; neighbours 1 Ga at 1.84 Å, 2 Ti at 1.98–2.09 Å, 1 Sr at 3.00 Å
O ×1 at 0.1127 0.1945 0.9489; neighbours 1 Ga at 1.84 Å, 2 Ti at 2.00 Å, 1 Sr at 3.14 Å
O ×1 at 0.8953 0.8075 0.0382; neighbours 1 Ga at 1.84 Å, 2 Ti at 1.99–2.05 Å, 1 Sr at 3.05 Å
O ×1 at 0.5071 0.5919 0.5963; neighbours 2 Ga at 1.82 Å, 3 Sr at 2.48–3.36 Å
O ×1 at 0.4923 0.4057 0.4051; neighbours 2 Ga at 1.82 Å, 3 Sr at 2.48–3.37 Å
Volume 440.6 Å³ per formula unit, formation energy -8874 kJ/mol